Crystal structures (calculated, ±0.03 eV per atom)

### CaW4O9
Space group P4/m (No. 83), 14 atoms in the conventional cell
Cell: a = 6.416 Å, c = 3.809 Å
Ca ×1 at 0.0000 0.0000 0.0000; neighbours 12 O at 2.66–2.83 Å
W ×4 at 0.5899 0.1749 0.5000; neighbours 6 O at 1.91–2.16 Å, 1 W at 2.52 Å
O ×1 at 0.5000 0.5000 0.5000; neighbours 4 W at 2.16 Å
O ×4 at 0.8169 0.5994 0.0000; neighbours 2 W at 1.91 Å, 1 Ca at 2.83 Å
O ×4 at 0.1064 0.7297 0.5000; neighbours 3 W at 2.02–2.10 Å, 2 Ca at 2.66 Å
Volume 156.8 Å³ per formula unit, formation energy -29.39 eV per formula unit

---

### Fe2VSe4
Space group C2/m (No. 12), 14 atoms in the conventional cell
Cell: a = 12.915 Å, b = 3.463 Å, c = 6.265 Å, β = 116.95 °
V ×2 at 0.0000 0.0000 0.0000; neighbours 6 Se at 2.50–2.53 Å
Fe ×4 at 0.7444 0.0000 0.6900; neighbours 6 Se at 2.44–2.71 Å
Se ×4 at 0.6367 0.0000 0.9740; neighbours 2 V at 2.53 Å, 3 Fe at 2.62–2.71 Å
Se ×4 at 0.8937 0.0000 0.5525; neighbours 3 Fe at 2.44 Å, 1 V at 2.50 Å
Volume 124.9 Å³ per formula unit, formation energy -3.59 eV per formula unit

---

### Ca5Ga6O14
Space group Cmc2_1 (No. 36), 100 atoms in the conventional cell
Cell: a = 11.465 Å, b = 11.246 Å, c = 10.452 Å
Ca ×8 at 0.3413 0.6001 0.2497; neighbours 6 O at 2.29–2.50 Å
Ca ×8 at 0.1428 0.8162 0.2023; neighbours 6 O at 2.28–2.62 Å
Ca ×4 at 0.0000 0.5266 0.2468; neighbours 6 O at 2.39–2.56 Å
Ga ×8 at 0.8563 0.3541 0.0106; neighbours 4 O at 1.81–1.89 Å
Ga ×4 at 0.0000 0.3001 0.4419; neighbours 4 O at 1.81–1.85 Å
Ga ×4 at 0.0000 0.0005 0.4669; neighbours 4 O at 1.80–1.88 Å
Ga ×8 at 0.7559 0.4031 0.4785; neighbours 4 O at 1.81–1.85 Å
O ×4 at 0.0000 0.7005 0.1153; neighbours 1 Ga at 1.81 Å, 3 Ca at 2.28–2.39 Å
O ×8 at 0.1255 0.3753 0.3678; neighbours 2 Ga at 1.81–1.84 Å, 1 Ca at 2.56 Å
O ×4 at 0.0000 0.9885 0.1388; neighbours 1 Ga at 1.80 Å, 4 Ca at 2.50–2.62 Å
O ×8 at 0.8392 0.6495 0.3381; neighbours 1 Ga at 1.81 Å, 3 Ca at 2.33–2.49 Å
O ×4 at 0.0000 0.8534 0.8798; neighbours 2 Ga at 1.85–1.88 Å, 2 Ca at 2.33 Å
O ×8 at 0.3736 0.4345 0.3809; neighbours 2 Ga at 1.84–1.86 Å, 2 Ca at 2.30–2.34 Å
O ×8 at 0.7658 0.5280 0.5931; neighbours 2 Ga at 1.85–1.89 Å, 2 Ca at 2.50–2.52 Å
O ×8 at 0.2142 0.7783 0.5847; neighbours 2 Ga at 1.85 Å, 2 Ca at 2.29–2.31 Å
O ×4 at 0.0000 0.6144 0.5755; neighbours 2 Ga at 1.82 Å, 1 Ca at 2.39 Å
Volume 336.9 Å³ per formula unit, formation energy -68.40 eV per formula unit

---

### LiCoPO4F
Space group P1 (No. 1), 64 atoms in the conventional cell
Cell: a = 6.180 Å, b = 10.548 Å, c = 10.742 Å, α = 89.02 °, β = 89.98 °, γ = 90.00 °
Li: neighbours 2 to 4 O at 1.81–2.38 Å, 1 to 2 F at 1.86–2.36 Å
Co: neighbours 4 O at 1.80–2.13 Å, 2 F at 1.95–2.07 Å
P: neighbours 4 O at 1.46–1.60 Å
O: neighbours 1 P at 1.46–1.60 Å, 0 to 2 Co at 1.80–2.13 Å, 0 to 2 Li at 1.81–2.38 Å
F: neighbours 0 to 2 Li at 1.86–2.36 Å, 2 Co at 1.95–2.07 Å
Volume 87.5 Å³ per formula unit, formation energy -17.48 eV per formula unit

---

### Ca3Sb2O7
Space group P2_1 (No. 4), 24 atoms in the conventional cell
Cell: a = 5.784 Å, b = 5.757 Å, c = 10.291 Å, β = 105.38 °
Ca ×2 at 0.6999 0.6886 0.9934; neighbours 7 O at 2.31–3.13 Å
Ca ×2 at 0.9132 0.8067 0.3861; neighbours 6 O at 2.25–2.56 Å
Ca ×2 at 0.5182 0.7976 0.6102; neighbours 6 O at 2.25–2.60 Å
Sb ×2 at 0.1103 0.7515 0.7865; neighbours 6 O at 1.92–2.09 Å
Sb ×2 at 0.6783 0.2354 0.7853; neighbours 4 O at 1.98–2.45 Å
O ×2 at 0.5417 0.7160 0.3979; neighbours 1 Sb at 1.98 Å, 3 Ca at 2.25–2.43 Å
O ×2 at 0.8661 0.2073 0.4013; neighbours 1 Sb at 1.99 Å, 3 Ca at 2.25–2.33 Å
O ×2 at 0.1884 0.0404 0.2766; neighbours 2 Sb at 2.07 Å, 3 Ca at 2.32–3.13 Å
O ×2 at 0.1172 0.5236 0.3017; neighbours 2 Sb at 2.06–2.09 Å, 2 Ca at 2.31–2.44 Å
O ×2 at 0.6996 0.9673 0.1567; neighbours 1 Sb at 1.97 Å, 3 Ca at 2.32–2.73 Å
O ×2 at 0.0320 0.8556 0.9466; neighbours 1 Sb at 1.92 Å, 2 Ca at 2.31–2.44 Å
O ×2 at 0.4145 0.9302 0.8298; neighbours 2 Sb at 1.98–2.45 Å, 3 Ca at 2.45–2.60 Å
Volume 165.2 Å³ per formula unit, formation energy -29.94 eV per formula unit

---

### PbZr3O4F6
Space group Fm-3m (No. 225), 112 atoms in the conventional cell
Cell: a = 10.880 Å
Zr ×24 at 0.5000 0.0000 0.7233; neighbours 4 O at 2.13 Å, 4 F at 2.16 Å
Pb ×8 at 0.7500 0.7500 0.7500; neighbours 4 O at 2.52 Å
O ×32 at 0.6162 0.8838 0.6162; neighbours 3 Zr at 2.13 Å, 1 Pb at 2.52 Å
F ×48 at 0.6638 0.8362 0.0000; neighbours 2 Zr at 2.16 Å
Volume 161.0 Å³ per formula unit, formation energy -50.59 eV per formula unit